## Lowest-energy products of mixtures of solids, 0 K (computed, from a machine-learned potential)

As2Te3 + HgTe: no products of lower energy found
4 Co2S3 + 3 Ru -> 2 RuS2 + Co8RuS8   -281 ± 80 kJ/mol
ZrCl4 + 2 Sr -> Zr + 2 SrCl2   -686 ± 13 kJ/mol


V2O5 + 3 Li2O = 2 Li3VO4   -5.28 ± 0.3 eV
CrBr3 + BiBr3: no products of lower energy found
PCl5 + AcCl3: no products of lower energy found
4 Al2S3 + 3 Zn = 2 Al + 3 ZnAl2S4   -0.54 ± 0.8 eV